## Median bond lengths in relaxed crystals (computed)

bond   neighbours  average length, median (Å)  average length, middle 80% (Å)  crystals  example
Yb–Se  6           2.82                        2.76–2.93                       30        CsCoYbSe3

---

## Yb–Se compounds (±3 kJ/mol per atom of the compound)

- YbSe: Se per Yb 1.00, formation energy per Yb -397 kJ/mol, formation energy per Se -397 kJ/mol
- Yb3Se4: Se per Yb 1.33, formation energy per Yb -443 kJ/mol, formation energy per Se -332 kJ/mol
- Yb5Se7: Se per Yb 1.40, formation energy per Yb -444 kJ/mol, formation energy per Se -317 kJ/mol
- Yb2Se3: Se per Yb 1.50, formation energy per Yb -449 kJ/mol, formation energy per Se -300 kJ/mol
- YbSe2: Se per Yb 2.00, formation energy per Yb -448 kJ/mol, formation energy per Se -224 kJ/mol

3 YbSe + Se -> Yb3Se4: -138 ± 30 kJ/mol, or -138 per Se
5 Yb3Se4 + Se -> 3 Yb5Se7: -22 ± 130 kJ/mol, or -22 per Se
2 Yb5Se7 + Se → 5 Yb2Se3: -50 ± 90 kJ/mol, or -50 per Se
Yb2Se3 + Se -> 2 YbSe2: 2 ± 20 kJ/mol, or 2 per Se

---

## Solid-state reactions, energies at 0 K

Yb2Se3 + Ce2Se3 → 2 YbCeSe3   -0.22 ± 0.3 eV
GaN + 2 Sr3N2 → Sr6GaN5   -1.14 ± 0.4 eV
MnS + CaS → CaMnS2   0.09 ± 0.09 eV
3 BaO + 2 TeO3 → Ba3Te2O9   -6.46 ± 0.4 eV
WO3 + Tb2O3 → Tb2WO6   -1.46 ± 0.15 eV
2 ZrO2 + Ce2O3 → Ce2Zr2O7   -0.86 ± 0.18 eV
PbF4 + CuF2 → CuPbF6   -0.20 ± 0.06 eV
Na2Se + Ce2Se3 → 2 NaCeSe2   -0.70 ± 0.2 eV
2 Li3N + Ge3N4 → 3 Li2GeN2   -3.25 ± 0.5 eV
3 SrO + 2 RuO2 → Sr3Ru2O7   -1.42 ± 0.2 eV

---

## Mixtures of solids and their lowest-energy products at 0 K

Yb2Se3 + 2 Cs = Cs2Se + 2 YbSe
Formation energies (eV): Yb2Se3 -9.317; Cs 0.000; Cs2Se -3.876; YbSe -4.114.
ΔE = 1×(-3.876) + 2×(-4.114) − 1×(-9.317) − 2×(0.000) ≈ -2.79 ± 0.3 eV

CrI3 + PI3: no products of lower energy found

---

Yb2Se3 + Np2Se5: no products of lower energy found
RuSe2 + Tm2Se3: no products of lower energy found
GaI3 + TiI4: no products of lower energy found
BI3 + Sm -> B + SmI3   -131 ± 2 kcal/mol
5 PbCl2 + 4 Ta -> 5 Pb + 2 Ta2Cl5   -52 ± 9 kcal/mol
AgI + Rb -> Ag + RbI   -65 ± 1.4 kcal/mol
ReCl4 + Ti -> Re + TiCl4   -116 ± 3 kcal/mol
TlBr3 + Y -> Tl + YBr3   -151 ± 2 kcal/mol
PuO2 + Tl: no products of lower energy found
BaSe + Rh: no products of lower energy found

---

## Isostructural YbX2Si2, X = Cu, Ag and Au, I4/mmm (No. 139) (±5 kJ/mol per atom)

| compound | a (Å) | c (Å) | volume per formula unit (Å³) | X–Si distance (Å) | formation energy from the elements (kJ/mol) |
| --- | --- | --- | --- | --- | --- |
| YbCu2Si2 | 3.941 | 9.934 | 77.1 | 2.37 | -224 |
| YbAg2Si2 | 4.162 | 10.592 | 91.7 | 2.57 | -133 |
| YbAu2Si2 | 4.256 | 10.051 | 91.0 | 2.53 | -220 |

---

## Relaxed crystal structures (±1.2 kcal/mol per atom)

### Yb3Sm
Space group P6_3/mmc (No. 194), 8 atoms in the conventional cell
Cell: a = 7.497 Å, c = 6.094 Å
Yb ×6 at 0.3369 0.1685 0.7500; neighbours 8 Yb at 3.71–3.79 Å, 4 Sm at 3.72–3.75 Å
Sm ×2 at 0.6667 0.3333 0.2500; neighbours 12 Yb at 3.72–3.75 Å
Volume 148.3 Å³ per formula unit, formation energy 5 kcal/mol

---

### LuCl3O6
Space group P-1 (No. 2), 20 atoms in the conventional cell
Cell: a = 5.825 Å, b = 6.854 Å, c = 9.719 Å, α = 76.50 °, β = 75.62 °, γ = 82.93 °
Lu ×2 at 0.2398 0.6800 0.5103; neighbours 6 O at 2.12–2.41 Å, 7 Cl at 2.84–3.58 Å
Cl ×2 at 0.0556 0.9757 0.6777; neighbours 1 O at 1.66 Å, 2 Lu at 2.84–3.23 Å
Cl ×2 at 0.2761 0.3292 0.7982; neighbours 1 O at 1.67 Å, 2 Lu at 3.27–3.58 Å
Cl ×2 at 0.3449 0.3372 0.2892; neighbours 2 O at 1.55–1.60 Å, 3 Lu at 3.44–3.48 Å
O ×2 at 0.7388 0.1224 0.9865; neighbours 1 O at 1.21 Å
O ×2 at 0.7152 0.2937 0.0023; neighbours 1 O at 1.21 Å
O ×2 at 0.4773 0.7923 0.6265; neighbours 1 Cl at 1.55 Å, 1 Lu at 2.29 Å
O ×2 at 0.8654 0.5655 0.6007; neighbours 1 Cl at 1.60 Å, 2 Lu at 2.30–2.41 Å
O ×2 at 0.5953 0.6091 0.3785; neighbours 1 Cl at 1.67 Å, 2 Lu at 2.21–2.25 Å
O ×2 at 0.2131 0.9154 0.3277; neighbours 1 Cl at 1.66 Å, 1 Lu at 2.12 Å
Volume 182.3 Å³ per formula unit, formation energy -201 kcal/mol

---

### Cs2AgAsS4
Space group P-1 (No. 2), 16 atoms in the conventional cell
Cell: a = 6.759 Å, b = 7.114 Å, c = 11.041 Å, α = 73.38 °, β = 74.08 °, γ = 70.63 °
Cs ×2 at 0.7549 0.5116 0.1905; neighbours 9 S at 3.49–4.30 Å
Cs ×2 at 0.2660 0.2399 0.3987; neighbours 8 S at 3.40–4.41 Å
Ag ×2 at 0.6344 0.0803 0.0801; neighbours 4 S at 2.48–2.79 Å
As ×2 at 0.1344 0.8630 0.2297; neighbours 4 S at 2.15–2.18 Å
S ×2 at 0.7861 0.9471 0.2782; neighbours 1 As at 2.18 Å, 1 Ag at 2.48 Å, 4 Cs at 3.40–3.80 Å
S ×2 at 0.2572 0.7409 0.4045; neighbours 1 As at 2.15 Å, 6 Cs at 3.55–4.41 Å
S ×2 at 0.2531 0.6375 0.1111; neighbours 1 As at 2.17 Å, 1 Ag at 2.60 Å, 4 Cs at 3.50–3.79 Å
S ×2 at 0.7705 0.8635 0.8838; neighbours 1 As at 2.18 Å, 2 Ag at 2.57–2.79 Å, 3 Cs at 3.49–3.59 Å
Volume 235.2 Å³ per formula unit, formation energy -151 kcal/mol

---

## YbSm3 polymorphs (±3 kJ/mol)

a) I4/mmm, 131.4 Å³ per formula unit, relative energy 4.6 kJ/mol; a = 5.085 Å, c = 10.162 Å
   Yb (0.000, 0.000, 0.000): 12 Sm at 3.59 Å
   Sm (0.500, 0.000, 0.750): 4 Yb at 3.59 Å, 8 Sm at 3.59 Å
   Sm (0.000, 0.000, 0.500): 8 Sm at 3.59 Å, 4 Yb at 3.60 Å
b) P6_3/mmc, 132.3 Å³ per formula unit, relative energy 0.0 kJ/mol; a = 7.246 Å, c = 5.820 Å
   Yb (0.667, 0.333, 0.250): 12 Sm at 3.59–3.62 Å
   Sm (0.331, 0.166, 0.750): 8 Sm at 3.58–3.65 Å, 4 Yb at 3.59–3.62 Å